# Median bond lengths in relaxed crystals (computed)

- Ga–Cl: neighbours 4, average length, median 2.18 Å, average length, middle 80% 2.17–2.22 Å, crystals 46, example GaSb2Te2Cl4
- Ga–Cl: neighbours 6, average length, median 2.35 Å, average length, middle 80% 2.34–2.38 Å, crystals 28, example CsK2GaCl6